Relaxed crystal structures (calculated, machine-learned potential, ±0.05 eV per atom)

SrSiN2
Space group P2_1/c (No. 14), 16 atoms in the conventional cell
Cell: a = 5.955 Å, b = 7.254 Å, c = 5.487 Å, β = 113.33 °
Sr ×4 at 0.8398 0.9279 0.1766; neighbours 9 N at 2.56–3.40 Å
Si ×4 at 0.6079 0.1415 0.5670; neighbours 4 N at 1.71–1.77 Å, 1 Si at 2.38 Å
N ×4 at 0.7206 0.2747 0.3848; neighbours 2 Si at 1.71 Å, 5 Sr at 2.61–3.40 Å
N ×4 at 0.7073 0.9098 0.5833; neighbours 2 Si at 1.77 Å, 4 Sr at 2.56–3.03 Å
Volume 54.4 Å³ per formula unit, formation energy -5.36 eV per formula unit

Li9Co5Mn2O16
Space group P2 (No. 3), 32 atoms in the conventional cell
Cell: a = 4.854 Å, b = 11.244 Å, c = 4.942 Å, β = 108.69 °
Li ×1 at 0.0000 0.8726 0.5000; neighbours 6 O at 1.96–2.14 Å
Li ×1 at 0.5000 0.7613 0.5000; neighbours 6 O at 2.04–2.20 Å
Li ×1 at 0.0000 0.6365 0.5000; neighbours 6 O at 1.92–2.19 Å
Li ×1 at 0.5000 0.5038 0.5000; neighbours 6 O at 2.05–2.11 Å
Li ×1 at 0.0000 0.3700 0.5000; neighbours 6 O at 2.04–2.09 Å
Li ×1 at 0.5000 0.2433 0.5000; neighbours 6 O at 2.03–2.15 Å
Li ×1 at 0.0000 0.1195 0.5000; neighbours 6 O at 1.95–2.15 Å
Li ×1 at 0.5000 0.9919 0.5000; neighbours 6 O at 2.04–2.17 Å
Li ×1 at 0.5000 0.8728 0.0000; neighbours 6 O at 1.99–2.04 Å
Mn ×1 at 0.0000 0.9961 0.0000; neighbours 6 O at 1.86–1.97 Å
Mn ×1 at 0.0000 0.5012 0.0000; neighbours 6 O at 1.89–1.93 Å
Co ×1 at 0.0000 0.7517 0.0000; neighbours 6 O at 1.91–1.96 Å
Co ×1 at 0.5000 0.6271 0.0000; neighbours 6 O at 1.87–1.98 Å
Co ×1 at 0.5000 0.3743 0.0000; neighbours 6 O at 1.90–1.92 Å
Co ×1 at 0.0000 0.2495 0.0000; neighbours 6 O at 1.90–1.94 Å
Co ×1 at 0.5000 0.1245 0.0000; neighbours 6 O at 1.89–1.94 Å
O ×2 at 0.2493 0.0084 0.7747; neighbours 1 Co at 1.89 Å, 1 Mn at 1.89 Å, 4 Li at 1.95–2.14 Å
O ×2 at 0.7805 0.8770 0.7703; neighbours 1 Mn at 1.86 Å, 1 Co at 1.91 Å, 4 Li at 1.96–2.04 Å
O ×2 at 0.2543 0.7421 0.7747; neighbours 2 Co at 1.87–1.91 Å, 4 Li at 1.92–2.11 Å
O ×2 at 0.7615 0.6224 0.7804; neighbours 1 Mn at 1.89 Å, 2 Co at 1.92–1.96 Å, 3 Li at 2.05–2.20 Å
O ×2 at 0.2551 0.4975 0.7782; neighbours 1 Mn at 1.90 Å, 2 Co at 1.92–1.98 Å, 3 Li at 2.09–2.19 Å
O ×2 at 0.7604 0.3759 0.7793; neighbours 2 Co at 1.92–1.94 Å, 1 Mn at 1.93 Å, 3 Li at 2.07–2.15 Å
O ×2 at 0.2607 0.2521 0.7824; neighbours 3 Co at 1.90–1.94 Å, 3 Li at 2.04–2.15 Å
O ×2 at 0.7605 0.1267 0.7808; neighbours 2 Co at 1.90 Å, 1 Mn at 1.97 Å, 3 Li at 2.03–2.17 Å
Volume 255.5 Å³ per formula unit, formation energy -60.93 eV per formula unit

RbHSeO4
Space group P1 (No. 1), 21 atoms in the conventional cell
Cell: a = 4.605 Å, b = 7.465 Å, c = 10.441 Å, α = 69.10 °, β = 77.82 °, γ = 89.38 °
Rb ×1 at 0.0025 0.5117 0.0003; neighbours 10 O at 2.82–3.30 Å
Rb ×1 at 0.5731 0.0798 0.6700; neighbours 10 O at 2.86–3.45 Å
Rb ×1 at 0.4267 0.7473 0.3291; neighbours 10 O at 2.87–3.45 Å
H ×1 at 0.5539 0.1267 0.0084; neighbours 1 O at 1.01 Å
H ×1 at 0.1322 0.4463 0.6861; neighbours 1 O at 1.01 Å
H ×1 at 0.8662 0.1304 0.3157; neighbours 1 O at 1.01 Å
Se ×1 at 0.0113 0.0017 0.9969; neighbours 4 O at 1.61–1.72 Å
Se ×1 at 0.6994 0.5914 0.6643; neighbours 4 O at 1.61–1.72 Å
Se ×1 at 0.2969 0.2546 0.3353; neighbours 4 O at 1.61–1.72 Å
O ×1 at 0.2891 0.1648 0.9360; neighbours 1 Se at 1.63 Å, 2 Rb at 3.09–3.11 Å
O ×1 at 0.7162 0.1099 0.0631; neighbours 1 H at 1.01 Å, 1 Se at 1.72 Å, 2 Rb at 3.08–3.16 Å
O ×1 at 0.9315 0.9426 0.8733; neighbours 1 Se at 1.61 Å, 3 Rb at 2.86–3.19 Å
O ×1 at 0.0533 0.8177 0.1301; neighbours 1 Se at 1.61 Å, 3 Rb at 2.87–3.11 Å
O ×1 at 0.4738 0.4851 0.6081; neighbours 1 Se at 1.63 Å, 2 Rb at 2.91 Å
O ×1 at 0.5243 0.0908 0.3920; neighbours 1 Se at 1.63 Å, 2 Rb at 2.93 Å
O ×1 at 0.9097 0.7617 0.5370; neighbours 1 Se at 1.61 Å, 3 Rb at 2.89–3.45 Å
O ×1 at 0.0855 0.3012 0.4621; neighbours 1 Se at 1.61 Å, 3 Rb at 2.89–3.45 Å
O ×1 at 0.9192 0.4145 0.7404; neighbours 1 H at 1.01 Å, 1 Se at 1.72 Å, 2 Rb at 3.14–3.35 Å
O ×1 at 0.0786 0.1539 0.2602; neighbours 1 H at 1.01 Å, 1 Se at 1.72 Å, 2 Rb at 3.14–3.34 Å
O ×1 at 0.5302 0.6548 0.7918; neighbours 1 Se at 1.61 Å, 3 Rb at 2.82–3.30 Å
O ×1 at 0.4643 0.4427 0.2069; neighbours 1 Se at 1.61 Å, 3 Rb at 2.84–3.25 Å
Volume 109.0 Å³ per formula unit, formation energy -9.06 eV per formula unit

K2PtF6
Space group P-3m1 (No. 164), 9 atoms in the conventional cell
Cell: a = 5.727 Å, c = 4.540 Å
K ×2 at 0.6667 0.3333 0.2865; neighbours 12 F at 2.77–2.88 Å
Pt ×1 at 0.0000 0.0000 0.0000; neighbours 6 F at 1.93 Å
F ×6 at 0.8359 0.1641 0.7709; neighbours 1 Pt at 1.93 Å, 4 K at 2.77–2.88 Å
Volume 129.0 Å³ per formula unit, formation energy -20.59 eV per formula unit
Same arrangement of atoms: Rb2HfF6, K2SnF6, Cs2ZrF6, Ba2MgH6

LiLuF4
Space group I4_1/a (No. 88), 24 atoms in the conventional cell, origin choice 2
Cell: a = 5.087 Å, c = 10.482 Å
Li ×4 at 0.0000 0.7500 0.8750; neighbours 4 F at 1.87 Å
Lu ×4 at 0.5000 0.7500 0.1250; neighbours 8 F at 2.20–2.25 Å
F ×16 at 0.7170 0.0837 0.0438; neighbours 1 Li at 1.87 Å, 2 Lu at 2.20–2.25 Å
Volume 67.8 Å³ per formula unit, formation energy -24.16 eV per formula unit
Same arrangement of atoms: LiGdCl4, LiYF4

HoCoSn
Space group Pnma (No. 62), 12 atoms in the conventional cell
Cell: a = 7.195 Å, b = 4.501 Å, c = 7.330 Å
Ho ×4 at 0.4820 0.2500 0.7022; neighbours 6 Co at 2.91–3.60 Å, 6 Sn at 3.08–3.26 Å, 6 Ho at 3.67–4.50 Å
Co ×4 at 0.8460 0.7500 0.5609; neighbours 4 Sn at 2.59–2.64 Å, 6 Ho at 2.91–3.60 Å, 2 Co at 3.28 Å
Sn ×4 at 0.7067 0.7500 0.8940; neighbours 4 Co at 2.59–2.64 Å, 6 Ho at 3.08–3.26 Å
Volume 59.4 Å³ per formula unit, formation energy -1.85 eV per formula unit

---

Isostructural Sr3XN3, X = Fe, Ru and Os, P6_3/m (No. 176)

compound  a (Å)  c (Å)  volume per formula unit (Å³)  X–N distance (Å)  formation energy (eV per formula unit)
Sr3FeN3   7.591  5.254  131.1                         1.76              -4.58
Sr3RuN3   7.713  5.266  135.7                         1.86              -3.67
Sr3OsN3   7.732  5.278  136.6                         1.86              -3.75

---

Mixtures of solids and their lowest-energy products at 0 K

Sr3N2 + SmN: no products of lower energy found
LaBr3 + 3 Li -> La + 3 LiBr   -36 ± 3 kcal/mol
Ag2O + CeO2: no products of lower energy found
3 WSe2 + 4 Tm -> 3 W + 2 Tm2Se3   -360 ± 11 kcal/mol
AsF3 + 3 Rb -> As + 3 RbF   -192 ± 3 kcal/mol
ErF3 + PtF4 -> ErPtF7   -15 ± 1.5 kcal/mol
BeTe + Sc2Te3: no products of lower energy found
2 K2O + Cu -> K + K3CuO2   -6 ± 3 kcal/mol

---

Isostructural Sr3ZN3, Z = Sc, Ti, V, Cr, Mn, Fe, Co, Ni and Cu, P6_3/m (No. 176) (±5 kJ/mol per atom)

{"compound": "Sr3ScN3", "a (Å)": "7.912", "c (Å)": "5.344", "volume per formula unit (Å³)": "144.9", "Z–N distance (Å)": "2.06", "formation energy (kJ/mol)": "−530"}
{"compound": "Sr3TiN3", "a (Å)": "7.828", "c (Å)": "5.309", "volume per formula unit (Å³)": "140.9", "Z–N distance (Å)": "1.91", "formation energy (kJ/mol)": "−628"}
{"compound": "Sr3VN3", "a (Å)": "7.685", "c (Å)": "5.339", "volume per formula unit (Å³)": "136.5", "Z–N distance (Å)": "1.82", "formation energy (kJ/mol)": "−649"}
{"compound": "Sr3CrN3", "a (Å)": "7.737", "c (Å)": "5.204", "volume per formula unit (Å³)": "134.9", "Z–N distance (Å)": "1.73", "formation energy (kJ/mol)": "−581"}
{"compound": "Sr3MnN3", "a (Å)": "7.623", "c (Å)": "5.253", "volume per formula unit (Å³)": "132.2", "Z–N distance (Å)": "1.76", "formation energy (kJ/mol)": "−496"}
{"compound": "Sr3FeN3", "a (Å)": "7.591", "c (Å)": "5.254", "volume per formula unit (Å³)": "131.1", "Z–N distance (Å)": "1.76", "formation energy (kJ/mol)": "−442"}
{"compound": "Sr3CoN3", "a (Å)": "7.608", "c (Å)": "5.251", "volume per formula unit (Å³)": "131.6", "Z–N distance (Å)": "1.86", "formation energy (kJ/mol)": "−372"}
{"compound": "Sr3NiN3", "a (Å)": "7.480", "c (Å)": "5.323", "volume per formula unit (Å³)": "129.0", "Z–N distance (Å)": "1.81", "formation energy (kJ/mol)": "−304"}
{"compound": "Sr3CuN3", "a (Å)": "7.517", "c (Å)": "5.346", "volume per formula unit (Å³)": "130.8", "Z–N distance (Å)": "1.89", "formation energy (kJ/mol)": "−196"}